# Relaxed crystal structures (calculated, machine-learned potential, ±0.03 eV per atom)

### FeSO8
Space group P-1 (No. 2), 40 atoms in the conventional cell
Cell: a = 6.171 Å, b = 7.882 Å, c = 11.727 Å, α = 105.13 °, β = 102.31 °, γ = 94.99 °
Fe ×2; neighbours 6 O at 1.62–2.02 Å
Fe ×2; neighbours 5 O at 1.61–2.01 Å
S ×2; neighbours 4 O at 1.46 Å
S ×2; neighbours 4 O at 1.43–1.51 Å
O ×2; neighbours 1 S at 1.47 Å, 1 Fe at 2.01 Å
O ×2; neighbours 1 S at 1.47 Å
O ×2; neighbours 1 S at 1.46 Å, 1 Fe at 2.02 Å
O ×2; neighbours 1 S at 1.47 Å
O ×2; neighbours 1 S at 1.49 Å, 1 Fe at 1.98 Å
O ×2; neighbours 1 S at 1.51 Å, 1 Fe at 1.93 Å
O ×2; neighbours 1 S at 1.43 Å
O ×2; neighbours 1 S at 1.49 Å, 1 Fe at 1.98 Å
O ×2; neighbours 2 Fe at 1.78–1.80 Å
O ×2; neighbours 2 O at 1.27 Å
O ×2; neighbours 1 Fe at 1.61 Å
O ×2; neighbours 1 Fe at 1.61 Å
O ×2; neighbours 1 O at 1.27 Å
O ×2; neighbours 1 Fe at 1.62 Å
O ×2; neighbours 1 O at 1.27 Å
O ×2; neighbours 1 Fe at 1.62 Å
Volume 132.9 Å³ per formula unit, formation energy -5.25 eV per formula unit

---

### FeSO5
Space group Pnma (No. 62), 28 atoms in the conventional cell
Cell: a = 6.941 Å, b = 6.343 Å, c = 7.141 Å
Fe ×4; neighbours 6 O at 1.67–2.01 Å
S ×4; neighbours 4 O at 1.46–1.48 Å
O ×8; neighbours 1 S at 1.46 Å, 1 Fe at 2.01 Å
O ×4; neighbours 1 S at 1.48 Å, 1 Fe at 1.93 Å
O ×4; neighbours 1 S at 1.47 Å, 1 Fe at 1.97 Å
O ×4; neighbours 2 Fe at 1.67–1.98 Å
Volume 78.6 Å³ per formula unit, formation energy -9.29 eV per formula unit

---

### FeSO7
Space group P2_1 (No. 4), 18 atoms in the conventional cell
Cell: a = 4.729 Å, b = 6.034 Å, c = 9.144 Å, β = 101.75 °
Fe ×2; neighbours 5 O at 1.75–1.96 Å
S ×2; neighbours 4 O at 1.41–1.52 Å
O ×2; neighbours 1 S at 1.51 Å, 1 Fe at 1.90 Å
O ×2; neighbours 1 S at 1.52 Å, 1 Fe at 1.89 Å
O ×2; neighbours 1 S at 1.41 Å
O ×2; neighbours 1 S at 1.48 Å, 1 Fe at 1.96 Å
O ×2; neighbours 2 Fe at 1.75–1.79 Å
O ×2; neighbours 1 O at 1.20 Å
O ×2; neighbours 1 O at 1.20 Å
Volume 127.7 Å³ per formula unit, formation energy -8.86 eV per formula unit

---

### Fe3S2O15
Space group P1 (No. 1), 20 atoms in the conventional cell
Cell: a = 6.728 Å, b = 6.738 Å, c = 6.793 Å, α = 63.41 °, β = 64.12 °, γ = 64.70 °
Fe ×1; neighbours 6 O at 1.68–2.12 Å
Fe ×1; neighbours 6 O at 1.89–2.17 Å
Fe ×1; neighbours 7 O at 1.68–2.56 Å
S ×1; neighbours 4 O at 1.42–1.50 Å
S ×1; neighbours 4 O at 1.42–1.52 Å
O ×1; neighbours 1 S at 1.42 Å
O ×1; neighbours 1 S at 1.42 Å
O ×1; neighbours 1 S at 1.50 Å, 1 Fe at 1.92 Å
O ×1; neighbours 1 S at 1.49 Å, 1 Fe at 1.92 Å
O ×1; neighbours 1 S at 1.50 Å, 1 Fe at 1.92 Å
O ×1; neighbours 1 S at 1.49 Å, 1 Fe at 1.94 Å
O ×1; neighbours 1 S at 1.48 Å, 1 Fe at 1.99 Å
O ×1; neighbours 1 S at 1.52 Å, 1 Fe at 1.88 Å
O ×1; neighbours 1 O at 1.45 Å, 2 Fe at 2.04–2.16 Å
O ×1; neighbours 1 O at 1.45 Å, 2 Fe at 2.02–2.12 Å
O ×1; neighbours 1 O at 1.45 Å, 2 Fe at 2.04–2.17 Å
O ×1; neighbours 2 Fe at 1.68–1.89 Å
O ×1; neighbours 2 Fe at 1.69–1.89 Å
O ×1; neighbours 2 Fe at 1.68–1.89 Å
O ×1; neighbours 3 O at 1.45 Å, 1 Fe at 2.56 Å
Volume 237.2 Å³ per formula unit, formation energy -18.71 eV per formula unit